Relaxed crystal structure (calculated, from a machine-learned potential, ±1.2 kcal/mol per atom)

### Tb3Ce
Space group P6_3/mmc (No. 194), 8 atoms in the conventional cell
Cell: a = 7.196 Å, c = 5.740 Å
Tb ×6 at 0.3309 0.1655 0.7500; neighbours 8 Tb at 3.53–3.62 Å, 4 Ce at 3.55–3.60 Å
Ce ×2 at 0.6667 0.3333 0.2500; neighbours 12 Tb at 3.55–3.60 Å, 6 Ce at 5.05 Å
Volume 128.7 Å³ per formula unit, formation energy 3 kcal/mol
Same arrangement of atoms: Mg3Er, HoHg3